Relaxed crystal structures (calculated, ±5 kJ/mol per atom)

C3H10ClN3
Space group Fddd (No. 70), 272 atoms in the conventional cell, origin choice 2
Cell: a = 6.591 Å, b = 15.690 Å, c = 23.371 Å
H ×32 at 0.3730 0.7420 0.9241
H ×32 at 0.3017 0.6508 0.9598
H ×32 at 0.0003 0.4741 0.3091
H ×32 at 0.7910 0.5391 0.2889
H ×32 at 0.7487 0.4476 0.3307
C ×32 at 0.8541 0.4998 0.3227
C ×16 at 0.3750 0.6341 0.8750
N ×16 at 0.3750 0.5492 0.8750
N ×32 at 0.3633 0.6773 0.9241
Cl ×16 at 0.8750 0.8750 0.2906
Volume 151.1 Å³ per formula unit, formation energy -453 kJ/mol

Eu2LuTaO6
Space group Fm-3m (No. 225), 40 atoms in the conventional cell
Cell: a = 8.230 Å
Eu ×8 at 0.2500 0.7500 0.2500
Lu ×4 at 0.0000 0.0000 0.0000
Ta ×4 at 0.0000 0.5000 0.0000
O ×24 at 0.7393 0.5000 0.5000
Volume 139.4 Å³ per formula unit, formation energy -3353 kJ/mol
Same arrangement of atoms: Rb2KScI6, Cs2NaGaBr6, Ca2MgMoO6, Cs2RbGdCl6

Pd6P
Space group P2_1/c (No. 14), 28 atoms in the conventional cell
Cell: a = 5.666 Å, b = 9.397 Å, c = 8.166 Å, β = 110.49 °
P ×4 at 0.8778 0.2388 0.2509
Pd ×4 at 0.5279 0.1330 0.0684
Pd ×4 at 0.7712 0.8659 0.5689
Pd ×4 at 0.7116 0.1342 0.4363
Pd ×4 at 0.8668 0.5785 0.7523
Pd ×4 at 0.6178 0.4187 0.2521
Pd ×4 at 0.9572 0.6354 0.4356
Volume 101.8 Å³ per formula unit, formation energy -216 kJ/mol